# Crystal structures (calculated, ±3 kJ/mol per atom)

Li2CuFe3O8
Space group P2_13 (No. 198), 56 atoms in the conventional cell
Cell: a = 8.082 Å
Li ×4 at 0.1243 0.8757 0.3757; neighbours 6 O at 2.07 Å
Li ×4 at 0.2532 0.7532 0.7468; neighbours 4 O at 1.92 Å
Fe ×12 at 0.1268 0.6233 0.1205; neighbours 6 O at 1.84–1.93 Å
Cu ×4 at 0.9928 0.5072 0.4928; neighbours 4 O at 1.91–1.99 Å
O ×12 at 0.0998 0.1297 0.3949; neighbours 2 Fe at 1.84–1.85 Å, 2 Li at 1.93–2.07 Å
O ×4 at 0.1158 0.6158 0.8842; neighbours 3 Fe at 1.91 Å, 1 Li at 1.92 Å
O ×12 at 0.1213 0.1501 0.8569; neighbours 2 Fe at 1.86–1.90 Å, 1 Cu at 1.91 Å, 1 Li at 2.07 Å
O ×4 at 0.1349 0.3651 0.6349; neighbours 3 Fe at 1.93 Å, 1 Cu at 1.99 Å
Volume 132.0 Å³ per formula unit, formation energy -1974 kJ/mol
Same arrangement of atoms: Li2CoFe3O8, Li2ZnTi3O8, Li2CoTi3O8, Li2MgTi3O8

Li2CuFeO4
Space group I-4m2 (No. 119), 16 atoms in the conventional cell
Cell: a = 4.035 Å, c = 8.352 Å
Li ×2 at 0.5000 0.5000 0.5000; neighbours 6 O at 2.02–2.23 Å
Li ×2 at 0.5000 0.0000 0.7500; neighbours 6 O at 2.02–2.22 Å
Fe ×2 at 0.5000 0.0000 0.2500; neighbours 6 O at 1.95–2.02 Å
Cu ×2 at 0.0000 0.0000 0.5000; neighbours 6 O at 1.95–2.02 Å
O ×4 at 0.0000 0.0000 0.2668; neighbours 1 Cu at 1.95 Å, 2 Fe at 2.02 Å, 3 Li at 2.02–2.23 Å
O ×4 at 0.5000 0.0000 0.4840; neighbours 1 Fe at 1.95 Å, 3 Li at 2.02–2.22 Å, 2 Cu at 2.02 Å
Volume 68.0 Å³ per formula unit, formation energy -1216 kJ/mol
Same arrangement of atoms: Li2TiVO4, Li2CoNiO4

Li2Cu2FeO6
Space group C2/m (No. 12), 22 atoms in the conventional cell
Cell: a = 12.965 Å, b = 2.845 Å, c = 5.756 Å, β = 104.74 °
Li ×4 at 0.3471 0.5000 0.6923; neighbours 6 O at 2.00–2.49 Å
Fe ×2 at 0.5000 0.0000 0.5000; neighbours 6 O at 1.87–1.89 Å
Cu ×4 at 0.3355 0.5000 0.1607; neighbours 6 O at 1.96–2.02 Å
O ×4 at 0.1489 0.5000 0.5857; neighbours 1 Fe at 1.87 Å, 2 Cu at 2.01 Å, 3 Li at 2.15–2.49 Å
O ×4 at 0.4960 0.5000 0.2823; neighbours 2 Fe at 1.89 Å, 1 Li at 2.00 Å, 1 Cu at 2.02 Å
O ×4 at 0.3207 0.0000 0.9189; neighbours 3 Cu at 1.96 Å, 2 Li at 2.02 Å
Volume 102.7 Å³ per formula unit, formation energy -1271 kJ/mol

Li2CuFe3O8
Space group R-3m (No. 166), 42 atoms in the conventional cell
Cell: a = 5.669 Å, c = 14.292 Å
Li ×6 at 0.6667 0.3333 0.4564; neighbours 4 O at 1.92–1.99 Å
Fe ×9 at 0.1667 0.3333 0.3333; neighbours 6 O at 1.89–1.93 Å
Cu ×3 at 0.0000 0.0000 0.5000; neighbours 6 O at 2.00 Å
O ×6 at 0.6667 0.3333 0.5956; neighbours 3 Fe at 1.93 Å, 1 Li at 1.99 Å
O ×18 at 0.3045 0.1522 0.4065; neighbours 2 Fe at 1.89 Å, 1 Li at 1.92 Å, 1 Cu at 2.00 Å
Volume 132.6 Å³ per formula unit, formation energy -1968 kJ/mol
Same arrangement of atoms: Li2Ti3VO8, Mg2Cr3InS8, Mg2Sm3CrS8, Mg2Lu3WS8

Li2CuFe2O6
Space group P-1 (No. 2), 33 atoms in the conventional cell
Cell: a = 6.436 Å, b = 6.515 Å, c = 8.688 Å, α = 69.28 °, β = 70.19 °, γ = 82.81 °
Li ×2 at 0.6632 0.0146 0.8435; neighbours 6 O at 2.03–2.27 Å
Li ×2 at 0.6779 0.3365 0.4730; neighbours 5 O at 1.94–2.19 Å
Li ×2 at 0.0120 0.6725 0.8278; neighbours 6 O at 2.01–2.22 Å
Fe ×2 at 0.6744 0.3400 0.9984; neighbours 6 O at 1.72–1.98 Å
Fe ×2 at 0.6638 0.9887 0.3252; neighbours 6 O at 1.83–2.30 Å
Fe ×2 at 0.6942 0.6793 0.6657; neighbours 6 O at 1.88–2.10 Å
Cu ×1 at 0.0000 0.0000 0.0000; neighbours 6 O at 1.97–2.14 Å
Cu ×2 at 0.9929 0.6661 0.3325; neighbours 6 O at 1.91–2.34 Å
O ×2 at 0.6858 0.3431 0.7825; neighbours 2 Fe at 1.85–2.06 Å, 1 Cu at 1.97 Å, 1 Li at 2.03 Å
O ×2 at 0.6708 0.0336 0.0744; neighbours 2 Fe at 1.87–2.08 Å, 1 Cu at 2.00 Å, 2 Li at 2.05–2.07 Å
O ×2 at 0.6682 0.6860 0.4396; neighbours 2 Fe at 1.87–2.01 Å, 1 Cu at 1.99 Å, 2 Li at 2.10–2.19 Å
O ×2 at 0.0290 0.0165 0.7630; neighbours 1 Fe at 1.86 Å, 2 Cu at 1.94–1.97 Å, 2 Li at 2.12–2.22 Å
O ×2 at 0.0431 0.6522 0.0570; neighbours 1 Fe at 1.72 Å, 2 Li at 2.01 Å, 2 Cu at 2.14–2.34 Å
O ×2 at 0.3480 0.7012 0.7601; neighbours 3 Fe at 1.89–2.10 Å, 2 Li at 2.05–2.19 Å
O ×2 at 0.9973 0.3538 0.3973; neighbours 1 Fe at 1.88 Å, 2 Cu at 1.91–2.33 Å, 2 Li at 1.94–2.04 Å
O ×2 at 0.3539 0.3500 0.0812; neighbours 3 Fe at 1.90–2.06 Å, 2 Li at 2.22 Å
O ×2 at 0.3624 0.9934 0.4089; neighbours 3 Fe at 1.83–2.30 Å, 2 Li at 2.03–2.27 Å
Volume 106.8 Å³ per formula unit, formation energy -1555 kJ/mol

Li3Cu2FeO6
Space group C2/m (No. 12), 24 atoms in the conventional cell
Cell: a = 12.676 Å, b = 2.899 Å, c = 5.815 Å, β = 103.75 °
Li ×2 at 0.5000 0.0000 0.5000; neighbours 6 O at 2.10–2.13 Å
Li ×4 at 0.3295 0.5000 0.1661; neighbours 6 O at 2.04–2.15 Å
Fe ×2 at 0.0000 0.5000 0.0000; neighbours 6 O at 2.01 Å
Cu ×4 at 0.3329 0.5000 0.6653; neighbours 6 O at 1.97–2.01 Å
O ×4 at 0.3363 0.0000 0.9029; neighbours 2 Cu at 2.00 Å, 1 Fe at 2.02 Å, 3 Li at 2.04–2.12 Å
O ×4 at 0.1726 0.5000 0.5702; neighbours 3 Cu at 1.97 Å, 3 Li at 2.11 Å
O ×4 at 0.0041 0.0000 0.2418; neighbours 1 Cu at 2.01 Å, 2 Fe at 2.01 Å, 3 Li at 2.10–2.15 Å
Volume 103.8 Å³ per formula unit, formation energy -1669 kJ/mol

# Crystal structures (±1.2 kcal/mol per atom)

### Cu8Fe2P4O21
Space group C2/m (No. 12), 70 atoms in the conventional cell
Cell: a = 15.860 Å, b = 5.940 Å, c = 9.542 Å, β = 114.23 °
Fe ×4 at 0.2500 0.7500 0.0000; neighbours 6 O at 1.96–2.06 Å
Cu ×4 at 0.3695 0.0000 0.8660; neighbours 5 O at 1.90–2.12 Å
Cu ×4 at 0.4693 0.0000 0.1831; neighbours 5 O at 1.93–2.10 Å
Cu ×8 at 0.3845 0.7548 0.5523; neighbours 5 O at 1.92–2.10 Å
P ×4 at 0.4170 0.5000 0.2916; neighbours 4 O at 1.52–1.56 Å
P ×4 at 0.2705 0.5000 0.7232; neighbours 4 O at 1.52–1.54 Å
O ×4 at 0.3733 0.5000 0.4114; neighbours 1 P at 1.56 Å, 2 Cu at 1.98 Å
O ×4 at 0.3398 0.5000 0.1246; neighbours 1 P at 1.56 Å, 2 Fe at 2.06 Å
O ×8 at 0.4734 0.7139 0.3146; neighbours 1 P at 1.52 Å, 2 Cu at 2.10 Å
O ×4 at 0.3401 0.5000 0.6517; neighbours 1 P at 1.52 Å, 2 Cu at 2.06 Å
O ×4 at 0.1699 0.5000 0.6014; neighbours 1 P at 1.54 Å, 2 Cu at 1.99 Å
O ×8 at 0.2841 0.7106 0.8228; neighbours 1 P at 1.53 Å, 1 Fe at 1.99 Å, 1 Cu at 2.12 Å
O ×4 at 0.3387 0.0000 0.0512; neighbours 2 Cu at 1.93–2.02 Å, 2 Fe at 1.96 Å
O ×4 at 0.3985 0.0000 0.6918; neighbours 4 Cu at 1.90–1.94 Å
O ×2 at 0.0000 0.5000 0.0000; neighbours 4 Cu at 1.94–2.00 Å
Volume 409.9 Å³ per formula unit, formation energy -1345 kcal/mol

---

### MnCdTe2
Space group R3m (No. 160), 12 atoms in the conventional cell
Cell: a = 4.533 Å, c = 22.114 Å
Mn ×3 at 0.0000 0.0000 0.5010; neighbours 4 Te at 2.74 Å
Cd ×3 at 0.3333 0.6667 0.6659; neighbours 4 Te at 2.80 Å
Te ×3 at 0.3333 0.6667 0.5393; neighbours 3 Mn at 2.75 Å, 1 Cd at 2.80 Å
Te ×3 at 0.0000 0.0000 0.3770; neighbours 1 Mn at 2.74 Å, 3 Cd at 2.80 Å
Volume 131.2 Å³ per formula unit, formation energy -51 kcal/mol
Same arrangement of atoms: HgMnS2, ZnSnAs2, CdGeP2, InGaAs2

---

### MgHfPt2
Space group Fm-3m (No. 225), 16 atoms in the conventional cell
Cell: a = 6.441 Å
Hf ×4 at 0.5000 0.5000 0.5000; neighbours 8 Pt at 2.79 Å, 6 Mg at 3.22 Å
Mg ×4 at 0.0000 0.0000 0.0000; neighbours 8 Pt at 2.79 Å, 6 Hf at 3.22 Å
Pt ×8 at 0.7500 0.2500 0.7500; neighbours 4 Mg at 2.79 Å, 4 Hf at 2.79 Å, 6 Pt at 3.22 Å
Volume 66.8 Å³ per formula unit, formation energy -89 kcal/mol
Same arrangement of atoms: AgAuCd2, LiPdHg2, Y2RuRh, Li2AgGe

---

### Li9Mn2C8O24
Space group P1 (No. 1), 86 atoms in the conventional cell
Cell: a = 8.344 Å, b = 9.249 Å, c = 11.314 Å, α = 89.77 °, β = 89.25 °, γ = 88.81 °
Li: neighbours 3 to 6 O at 1.85–2.41 Å
Mn: neighbours 6 O at 1.87–2.44 Å, 0 to 1 C at 2.36–2.38 Å
C: neighbours 3 O at 1.23–1.37 Å, 0 to 1 Mn at 2.36–2.38 Å
O: neighbours 1 C at 1.23–1.37 Å, 0 to 3 Li at 1.85–2.41 Å, 0 to 1 Mn at 1.87–2.44 Å
Volume 436.5 Å³ per formula unit, formation energy -1852 kcal/mol

---

### MgEuPd
Space group Pnma (No. 62), 12 atoms in the conventional cell
Cell: a = 7.489 Å, b = 4.379 Å, c = 8.604 Å
Eu ×4 at 0.0296 0.2500 0.6771; neighbours 5 Pd at 3.15–3.20 Å, 6 Mg at 3.38–3.58 Å, 6 Eu at 3.78–4.38 Å
Mg ×4 at 0.1370 0.2500 0.0613; neighbours 4 Pd at 2.75–2.93 Å, 2 Mg at 3.18 Å, 6 Eu at 3.38–3.58 Å
Pd ×4 at 0.2759 0.2500 0.3793; neighbours 4 Mg at 2.75–2.93 Å, 5 Eu at 3.15–3.20 Å
Volume 70.5 Å³ per formula unit, formation energy -40 kcal/mol

---

### KMn8O16
Space group P-1 (No. 2), 25 atoms in the conventional cell
Cell: a = 5.711 Å, b = 7.043 Å, c = 7.046 Å, α = 87.61 °, β = 78.30 °, γ = 78.29 °
K ×1 at 0.0000 0.0000 0.0000; neighbours 12 O at 2.86–3.29 Å
Mn ×2 at 0.5754 0.1817 0.5170; neighbours 6 O at 1.88–1.92 Å
Mn ×2 at 0.0761 0.1819 0.5135; neighbours 6 O at 1.87–1.92 Å
Mn ×2 at 0.1673 0.5132 0.8181; neighbours 6 O at 1.87–1.92 Å
Mn ×2 at 0.6661 0.5169 0.8184; neighbours 6 O at 1.88–1.92 Å
O ×2 at 0.6742 0.9526 0.3578; neighbours 3 Mn at 1.91 Å, 1 K at 2.87 Å
O ×2 at 0.1709 0.9526 0.3566; neighbours 3 Mn at 1.92 Å, 1 K at 2.86 Å
O ×2 at 0.6505 0.3579 0.0476; neighbours 3 Mn at 1.91 Å, 1 K at 2.86 Å
O ×2 at 0.1470 0.3565 0.0479; neighbours 3 Mn at 1.92 Å, 1 K at 2.86 Å
O ×2 at 0.9785 0.3757 0.7079; neighbours 3 Mn at 1.88–1.89 Å, 1 K at 3.28 Å
O ×2 at 0.4795 0.3785 0.7064; neighbours 3 Mn at 1.87 Å
O ×2 at 0.6680 0.7059 0.6209; neighbours 3 Mn at 1.87 Å
O ×2 at 0.1675 0.7076 0.6240; neighbours 3 Mn at 1.88–1.89 Å, 1 K at 3.29 Å
Volume 271.7 Å³ per formula unit, formation energy -1108 kcal/mol

---

### BeTi2Mn
Space group Fm-3m (No. 225), 16 atoms in the conventional cell
Cell: a = 5.950 Å
Ti ×8 at 0.2500 0.2500 0.7500; neighbours 4 Mn at 2.58 Å, 4 Be at 2.58 Å, 6 Ti at 2.97 Å
Mn ×4 at 0.0000 0.0000 0.5000; neighbours 8 Ti at 2.58 Å, 6 Be at 2.97 Å
Be ×4 at 0.0000 0.0000 0.0000; neighbours 8 Ti at 2.58 Å, 6 Mn at 2.97 Å
Volume 52.7 Å³ per formula unit, formation energy -15 kcal/mol
Same arrangement of atoms: HfWTc2, VTc2Ga, MgHfPd2, Yb2RhPd

---

### SeBr6O2
Space group Fm-3m (No. 225), 36 atoms in the conventional cell
Cell: a = 9.883 Å
Se ×4 at 0.0000 0.0000 0.0000; neighbours 6 Br at 2.49 Å
Br ×24 at 0.5000 0.5000 0.2524; neighbours 1 Se at 2.49 Å
O ×8 at 0.7500 0.7500 0.2500
Volume 241.3 Å³ per formula unit, formation energy 162 kcal/mol
Same arrangement of atoms: IrBr6O2, TcBr6O2, TeN2Br6, MnN2Cl6